## Polymorphs of Li2PbO3 (computed, machine-learned potential, ±4 kJ/mol)

1) P1, 65.9 Å³ per formula unit, relative energy 29.5 kJ/mol; a = 5.591 Å, b = 6.851 Å, c = 6.954 Å, α = 83.9 °, β = 85.6 °, γ = 85.5 °
   Li: 3 to 5 O at 1.93–2.48 Å
   Pb: 6 O at 2.06–2.34 Å
   O: 2 to 5 Li at 1.93–2.48 Å, 1 to 3 Pb at 2.06–2.34 Å
2) C2/c, 62.6 Å³ per formula unit, relative energy 0.0 kJ/mol; a = 5.354 Å, b = 9.220 Å, c = 5.415 Å, β = 110.4 °
   Li: 6 O at 2.13–2.29 Å
   Pb: 6 O at 2.13–2.19 Å
   O: 2 Pb at 2.13–2.19 Å, 4 Li at 2.13–2.29 Å

* * *

## Polymorphs of Li2PdGe (±7 meV/atom)

a) F-43m, 53.6 Å³ per formula unit, energy above the lowest 0 meV/atom; a = 5.984 Å
   Li (0.000, 0.500, 0.500): 4 Li at 2.59 Å, 4 Pd at 2.59 Å, 6 Ge at 2.99 Å
   Li (0.750, 0.750, 0.750): 4 Ge at 2.59 Å, 4 Li at 2.59 Å, 6 Pd at 2.99 Å
   Ge (0.500, 0.500, 0.500): 10 Li at 2.59–2.99 Å, 4 Pd at 2.59 Å
   Pd (0.250, 0.250, 0.250): 10 Li at 2.59–2.99 Å, 4 Ge at 2.59 Å

b) Fm-3m, 52.3 Å³ per formula unit, energy above the lowest 170 meV/atom; a = 5.937 Å
   Li (0.250, 0.250, 0.750): 4 Pd at 2.57 Å, 4 Ge at 2.57 Å, 6 Li at 2.97 Å
   Ge (0.500, 0.000, 0.000): 8 Li at 2.57 Å, 6 Pd at 2.97 Å
   Pd (0.000, 0.500, 0.500): 8 Li at 2.57 Å, 6 Ge at 2.97 Å

* * *

## Polymorphs of Li2PdO3

1) C2/m, 53.1 Å³ per formula unit, energy above the lowest 0 meV/atom
   Li: 6 O at 2.05–2.15 Å
   Pd: 6 O at 1.99 Å
   O: 2 Pd at 1.99 Å, 4 Li at 2.05–2.15 Å
2) P1, 53.7 Å³ per formula unit, energy above the lowest 50 meV/atom
   Li: 5 to 6 O at 1.88–2.43 Å
   Pd: 6 O at 1.94–2.09 Å
   O: 1 to 3 Pd at 1.94–2.09 Å, 2 to 5 Li at 1.88–2.43 Å

* * *

## Polymorphs of Li2PdPb

1) Fm-3m, 61.5 Å³ per formula unit, energy above the lowest 76 meV/atom
   Li: 4 Pb at 2.71 Å, 4 Pd at 2.71 Å, 6 Li at 3.13 Å
   Pd: 8 Li at 2.71 Å, 6 Pb at 3.13 Å
   Pb: 8 Li at 2.71 Å, 6 Pd at 3.13 Å

2) F-43m, 65.1 Å³ per formula unit, energy above the lowest 0 meV/atom
   Li: 4 Li at 2.77 Å, 4 Pd at 2.77 Å, 6 Pb at 3.19 Å
   Li: 4 Li at 2.77 Å, 4 Pb at 2.77 Å, 6 Pd at 3.19 Å
   Pd: 10 Li at 2.77–3.19 Å, 4 Pb at 2.77 Å
   Pb: 10 Li at 2.77–3.19 Å, 4 Pd at 2.77 Å

* * *

## Polymorphs of Li2PdSn (±3 kJ/mol)

a) Fm-3m, 58.7 Å³ per formula unit, energy above the lowest 53.4 kJ/mol
   Li: 4 Sn at 2.67 Å, 4 Pd at 2.67 Å, 6 Li at 3.09 Å
   Sn: 8 Li at 2.67 Å, 6 Pd at 3.09 Å
   Pd: 8 Li at 2.67 Å, 6 Sn at 3.09 Å

b) F-43m, 61.7 Å³ per formula unit, energy above the lowest 0.0 kJ/mol
   Li: 4 Li at 2.72 Å, 4 Pd at 2.72 Å, 6 Sn at 3.14 Å
   Li: 4 Sn at 2.72 Å, 4 Li at 2.72 Å, 6 Pd at 3.14 Å
   Sn: 4 Pd at 2.72 Å, 10 Li at 2.72–3.14 Å
   Pd: 10 Li at 2.72–3.14 Å, 4 Sn at 2.72 Å

* * *

## Polymorphs of Li2PtCd (±7 meV/atom)

a) I4/mmm, 58.8 Å³ per formula unit, relative energy 0 meV/atom; a = 4.013 Å, c = 7.300 Å
   Li (0.000, 0.500, 0.750): 4 Cd at 2.71 Å, 4 Pt at 2.71 Å, 4 Li at 2.84 Å
   Cd (0.000, 0.000, 0.000): 8 Li at 2.71 Å, 4 Pt at 2.84 Å
   Pt (0.000, 0.000, 0.500): 8 Li at 2.71 Å, 4 Cd at 2.84 Å
b) Fm-3m, 56.9 Å³ per formula unit, relative energy 3 meV/atom; a = 6.106 Å
   Li (0.750, 0.750, 0.250): 4 Cd at 2.64 Å, 4 Pt at 2.64 Å, 6 Li at 3.05 Å
   Cd (0.000, 0.500, 0.000): 8 Li at 2.64 Å, 6 Pt at 3.05 Å
   Pt (0.500, 0.000, 0.500): 8 Li at 2.64 Å, 6 Cd at 3.05 Å